Relaxed crystal structures (calculated, ±1.2 kcal/mol per atom)

TiH24C6N12I3O6
Space group Cc (No. 9), 208 atoms in the conventional cell
Cell: a = 13.746 Å, b = 17.538 Å, c = 11.137 Å, β = 114.10 °
Ti ×4 at 0.4990 0.7517 0.2495
H ×4 at 0.5724 0.5601 0.6179
H ×4 at 0.8258 0.6971 0.1555
H ×4 at 0.6319 0.9911 0.5179
H ×4 at 0.9206 0.9353 0.3771
H ×4 at 0.6879 0.8027 0.8689
H ×4 at 0.8592 0.5081 0.4739
H ×4 at 0.5808 0.5359 0.4703
H ×4 at 0.7689 0.7877 0.1330
H ×4 at 0.5526 0.9240 0.5519
H ×4 at 0.9065 0.9584 0.5216
H ×4 at 0.7418 0.7116 0.8811
H ×4 at 0.9478 0.5700 0.4465
H ×4 at 0.5457 0.6860 0.6579
H ×4 at 0.7545 0.6008 0.2383
H ×4 at 0.6863 0.9668 0.3497
H ×4 at 0.9751 0.8122 0.3534
H ×4 at 0.7509 0.9002 0.7801
H ×4 at 0.7924 0.5416 0.6268
H ×4 at 0.5423 0.7562 0.5454
H ×4 at 0.6575 0.6233 0.2956
H ×4 at 0.6637 0.8766 0.2764
H ×4 at 0.9742 0.7415 0.4631
H ×4 at 0.8378 0.8790 0.7064
H ×4 at 0.8267 0.6295 0.7070
C ×4 at 0.5566 0.6477 0.4913
C ×4 at 0.7007 0.7103 0.2078
C ×4 at 0.5995 0.8940 0.4088
C ×4 at 0.9437 0.8486 0.5072
C ×4 at 0.8009 0.7900 0.7964
C ×4 at 0.8983 0.6053 0.5846
I ×4 at 0.8172 0.0648 0.6152
I ×4 at 0.6763 0.5682 0.8813
I ×4 at 0.0055 0.6170 0.2533
N ×4 at 0.5647 0.5749 0.5267
N ×4 at 0.7662 0.7317 0.1533
N ×4 at 0.5881 0.9426 0.4935
N ×4 at 0.9294 0.9209 0.4690
N ×4 at 0.7439 0.7678 0.8618
N ×4 at 0.9058 0.5552 0.4992
N ×4 at 0.5436 0.7006 0.5695
N ×4 at 0.7013 0.6379 0.2451
N ×4 at 0.6540 0.9145 0.3390
N ×4 at 0.9659 0.7967 0.4350
N ×4 at 0.7976 0.8627 0.7601
N ×4 at 0.8377 0.5890 0.6492
O ×4 at 0.5604 0.6658 0.3828
O ×4 at 0.6367 0.7588 0.2200
O ×4 at 0.5572 0.8281 0.3947
O ×4 at 0.9365 0.8298 0.6138
O ×4 at 0.8586 0.7417 0.7702
O ×4 at 0.9511 0.6670 0.6050
Volume 612.7 Å³ per formula unit, formation energy -710 kcal/mol

ZnH8C2N4I2O2
Space group P2_1/c (No. 14), 76 atoms in the conventional cell
Cell: a = 14.722 Å, b = 6.466 Å, c = 12.062 Å, β = 111.09 °
Zn ×4 at 0.7351 0.0184 0.2490
H ×4 at 0.2598 0.3000 0.4153
H ×4 at 0.3329 0.4910 0.4830
H ×4 at 0.4743 0.3793 0.6016
H ×4 at 0.5270 0.1564 0.5728
H ×4 at 0.0976 0.3681 0.8919
H ×4 at 0.1921 0.5018 0.9911
H ×4 at 0.0741 0.0209 0.9395
H ×4 at 0.1091 0.9615 0.0894
C ×4 at 0.3981 0.2294 0.4470
C ×4 at 0.1574 0.2356 0.0559
I ×4 at 0.1084 0.6991 0.2594
I ×4 at 0.3690 0.6952 0.1517
N ×4 at 0.3207 0.3809 0.4186
N ×4 at 0.4774 0.2727 0.5421
N ×4 at 0.1574 0.3650 0.9670
N ×4 at 0.1018 0.0672 0.0250
O ×4 at 0.3873 0.0777 0.3840
O ×4 at 0.2091 0.2649 0.1625
Volume 267.9 Å³ per formula unit, formation energy -236 kcal/mol

C6H19I7NP2
Space group P-1 (No. 2), 140 atoms in the conventional cell
Cell: a = 8.163 Å, b = 16.401 Å, c = 17.301 Å, α = 87.30 °, β = 79.77 °, γ = 78.55 °
P: neighbours 1 N at 1.66 Å, 3 C at 1.77 Å
H: neighbours 0 to 1 N at 1.03 Å, 0 to 1 C at 1.09 Å
C: neighbours 3 H at 1.09 Å, 1 P at 1.77 Å
I: neighbours 1 to 2 I at 2.77–3.06 Å
N: neighbours 1 H at 1.03 Å, 2 P at 1.66 Å
Volume 558.5 Å³ per formula unit, formation energy -193 kcal/mol